Mixtures of solids and their lowest-energy products at 0 K (computed)

CdTe + Er2Te3: no products of lower energy found
Ga2Te3 + 2 Dy = 2 Ga + Dy2Te3   -6.22 ± 0.3 eV

* * *

Ga2O3 + Co: no products of lower energy found

PCl3 + KCl: no products of lower energy found

AcBr3 + LiBr: no products of lower energy found

GaF3 + AuF3: no products of lower energy found

3 CuTe + 2 Nd -> 3 Cu + Nd2Te3
Formation energies (kcal/mol): CuTe -6; Nd 0; Cu 0; Nd2Te3 -199.
ΔE = 3×(0) + 1×(-199) − 3×(-6) − 2×(0) = -181 ± 7 kcal/mol

Na2O + Yb2O3 -> 2 NaYbO2
Formation energies (kcal/mol): Na2O -99; Yb2O3 -427; NaYbO2 -276.
ΔE = 2×(-276) − 1×(-99) − 1×(-427) = -26 ± 3 kcal/mol

ReCl4 + PaCl5: no products of lower energy found

ZnCl2 + Mn -> Zn + MnCl2
Formation energies (kcal/mol): ZnCl2 -100; Mn 0; Zn 0; MnCl2 -118.
ΔE = 1×(0) + 1×(-118) − 1×(-100) − 1×(0) = -18 ± 1.8 kcal/mol